Crystal structures of Ba2Ta2O7 (computed, ±7 meV/atom)

a) Imma, 160.9 Å³ per formula unit, relative energy 45 meV/atom; a = 7.620 Å, b = 10.652 Å, c = 7.927 Å
   Ba: 8 O at 2.49–3.01 Å
   Ta: 6 O at 1.93–2.03 Å
   O: 1 to 2 Ta at 1.93–2.03 Å, 2 to 3 Ba at 2.49–3.01 Å
b) Cmcm, 160.0 Å³ per formula unit, relative energy 0 meV/atom; a = 4.031 Å, b = 27.130 Å, c = 5.851 Å
   Ba: 8 to 12 O at 2.57–3.23 Å
   Ta: 6 O at 1.83–2.21 Å
   O: 1 to 2 Ta at 1.83–2.21 Å, 2 to 4 Ba at 2.57–3.23 Å

* * *

Isostructural Ba2XTaO6, X = Pr, Nd, Sm, Tb, Dy, Ho, Er, Tm and Yb, Fm-3m (No. 225) (±0.03 eV/atom)

| compound | a (Å) | volume per formula unit (Å³) | X–O distance (Å) | formation energy from the elements (eV/atom) |
| --- | --- | --- | --- | --- |
| Ba2PrTaO6 | 8.585 | 158.2 | 2.31 | -3.424 |
| Ba2NdTaO6 | 8.561 | 156.8 | 2.29 | -3.440 |
| Ba2SmTaO6 | 8.515 | 154.4 | 2.27 | -3.464 |
| Ba2TbTaO6 | 8.456 | 151.1 | 2.24 | -3.505 |
| Ba2DyTaO6 | 8.434 | 150.0 | 2.23 | -3.527 |
| Ba2HoTaO6 | 8.415 | 149.0 | 2.22 | -3.538 |
| Ba2ErTaO6 | 8.399 | 148.1 | 2.21 | -3.550 |
| Ba2TmTaO6 | 8.381 | 147.2 | 2.20 | -3.556 |
| Ba2YbTaO6 | 8.363 | 146.2 | 2.19 | -3.495 |

* * *

Crystal structures of BaTa2O6 (±6 kJ/mol)

A) P1, 159.4 Å³ per formula unit, relative energy 185.9 kJ/mol; a = 8.520 Å, b = 9.045 Å, c = 13.761 Å, α = 89.1 °, β = 83.8 °, γ = 65.2 °
   Ba: 6 to 9 O at 2.54–3.61 Å
   Ta: 4 to 6 O at 1.77–2.47 Å
   O: 1 to 3 Ta at 1.77–2.47 Å, 0 to 2 Ba at 2.54–3.61 Å

B) P1, 126.5 Å³ per formula unit, relative energy 0.0 kJ/mol; a = 3.938 Å, b = 21.099 Å, c = 21.101 Å, α = 60.0 °, β = 90.0 °, γ = 89.9 °
   Ba: 6 to 14 O at 2.68–3.62 Å
   Ta: 6 O at 1.85–2.11 Å
   O: 2 Ta at 1.85–2.11 Å, 1 to 3 Ba at 2.68–3.62 Å

* * *

Crystal structures of Sr3Bi9Ta7SiO36 (±7 meV/atom)

A) P1, 740.5 Å³ per formula unit, relative energy 2 meV/atom
   Sr: 12 O at 2.51–3.24 Å
   Ta: 6 O at 1.82–2.36 Å
   Si: 6 O at 1.71–1.98 Å
   Bi: 6 to 9 O at 2.13–2.90 Å
   O: 0 to 2 Ta at 1.82–2.36 Å, 0 to 4 Sr at 2.51–3.24 Å, 0 to 1 Si at 1.71–1.98 Å, 0 to 4 Bi at 2.13–2.90 Å

B) P1, 736.8 Å³ per formula unit, relative energy 0 meV/atom
   Sr: 12 O at 2.51–3.14 Å
   Ta: 6 O at 1.81–2.42 Å
   Si: 6 O at 1.74–1.90 Å
   Bi: 6 to 8 O at 2.14–2.83 Å
   O: 0 to 2 Ta at 1.81–2.42 Å, 0 to 4 Bi at 2.14–2.83 Å, 0 to 4 Sr at 2.51–3.14 Å, 0 to 1 Si at 1.74–1.90 Å

* * *

Crystal structures of CaBi2Ta2O9 (±2 kcal/mol)

a) C2, 189.5 Å³ per formula unit, energy above the lowest 12.0 kcal/mol
   Ca: 12 O at 2.51–2.96 Å
   Ta: 6 O at 1.89–2.06 Å
   Bi: 6 O at 2.13–2.86 Å
   O: 2 Ta at 1.94–1.98 Å, 2 Ca at 2.51–2.86 Å
   O: 1 Ta at 1.89 Å, 2 Bi at 2.32–2.86 Å
   O: 4 Bi at 2.13–2.56 Å
   O: 2 Ta at 1.90–2.06 Å, 2 Ca at 2.66 Å
   O: 2 Ta at 2.05 Å, 4 Ca at 2.58–2.96 Å
b) C2/m, 188.3 Å³ per formula unit, energy above the lowest 14.2 kcal/mol
   Ca: 12 O at 2.65–2.75 Å
   Ta: 6 O at 1.89–2.05 Å
   Bi: 5 O at 2.18–2.47 Å
   O: 1 Ta at 1.89 Å, 1 Bi at 2.36 Å
   O: 2 Ta at 1.93–1.99 Å, 2 Ca at 2.65–2.67 Å
   O: 4 Bi at 2.18–2.47 Å
   O: 2 Ta at 2.05 Å, 4 Ca at 2.75 Å
c) Cmc2_1, 183.7 Å³ per formula unit, energy above the lowest 0.0 kcal/mol
   Ca: 10 O at 2.35–3.14 Å
   Ta: 6 O at 1.88–2.09 Å
   Bi: 6 O at 2.16–2.56 Å
   O: 1 Ta at 1.88 Å, 2 Bi at 2.43–2.55 Å
   O: 2 Ta at 1.92–2.03 Å, 1 Ca at 2.54 Å
   O: 2 Ta at 2.09 Å, 4 Ca at 2.35–3.14 Å
   O: 4 Bi at 2.16–2.56 Å
   O: 2 Ta at 1.94–2.08 Å, 2 Ca at 2.39–2.52 Å

* * *

Relaxed crystal structure (±3 kJ/mol per atom)

### GaBi2TaO7
Space group C2 (No. 5), 44 atoms in the conventional cell
Cell: a = 12.859 Å, b = 7.478 Å, c = 7.359 Å, β = 124.91 °
Ta ×4 at 0.2565 0.2637 0.4951
Ga ×2 at 0.0000 0.0079 0.5000
Ga ×2 at 0.0000 0.0010 0.0000
Bi ×2 at 0.5000 0.0595 0.0000
Bi ×2 at 0.0000 0.4528 0.5000
Bi ×4 at 0.2834 0.7063 0.0133
O ×4 at 0.3209 0.0080 0.5746
O ×4 at 0.4350 0.5229 0.1848
O ×4 at 0.6189 0.3010 0.1783
O ×4 at 0.1226 0.2195 0.5717
O ×4 at 0.6282 0.3317 0.5675
O ×4 at 0.1361 0.1819 0.1876
O ×4 at 0.3843 0.9545 0.1233
Volume 145.1 Å³ per formula unit, formation energy -2178 kJ/mol

* * *

Crystal structures of Bi4TaClO8 (±7 meV/atom)

1) Pbcn, 214.0 Å³ per formula unit, energy above the lowest 0 meV/atom; a = 5.443 Å, b = 5.494 Å, c = 28.626 Å
   Ta: 6 O at 1.88–2.07 Å
   Bi: 4 to 7 O at 2.18–2.82 Å, 0 to 3 Cl at 3.29–3.37 Å
   Cl: 6 Bi at 3.29–3.37 Å
   O: 0 to 2 Ta at 1.88–2.07 Å, 1 to 4 Bi at 2.18–2.82 Å

2) P2, 214.5 Å³ per formula unit, energy above the lowest 19 meV/atom; a = 3.868 Å, b = 3.935 Å, c = 14.098 Å, β = 90.5 °
   Ta: 6 O at 1.84–2.09 Å
   Bi: 4 to 6 O at 2.16–2.78 Å, 0 to 3 Cl at 3.30–3.37 Å
   Cl: 6 Bi at 3.30–3.37 Å
   O: 0 to 2 Ta at 1.84–2.09 Å, 0 to 4 Bi at 2.16–2.78 Å

* * *

Crystal structures of SrBi2Ta2O9 (±2 kcal/mol)

1) Cmc2_1, 190.2 Å³ per formula unit, energy above the lowest 0.0 kcal/mol; a = 24.850 Å, b = 5.531 Å, c = 5.536 Å
   Sr (0.500, 0.251, 0.013): 12 O at 2.52–3.01 Å
   Ta (0.084, 0.251, 0.017): 6 O at 1.88–2.10 Å
   Bi (0.200, 0.720, 0.931): 6 O at 2.15–2.64 Å
   O (0.084, 0.981, 0.796): 2 Ta at 1.93–2.01 Å, 2 Sr at 2.72–3.00 Å
   O (0.068, 0.488, 0.767): 2 Ta at 1.94–2.04 Å, 2 Sr at 2.57–2.62 Å
   O (0.250, 0.480, 0.725): 4 Bi at 2.15–2.64 Å
   O (0.000, 0.793, 0.534): 2 Ta at 2.10 Å, 4 Sr at 2.52–3.01 Å
   O (0.158, 0.689, 0.539): 1 Ta at 1.88 Å, 2 Bi at 2.41–2.56 Å

2) Aea2, 191.4 Å³ per formula unit, energy above the lowest 1.3 kcal/mol; a = 5.531 Å, b = 24.859 Å, c = 5.569 Å
   Sr (0.000, 0.500, 0.515): 12 O at 2.62–2.86 Å
   Ta (0.500, 0.584, 0.513): 6 O at 1.88–2.09 Å
   Bi (0.002, 0.700, 0.410): 5 O at 2.14–2.54 Å
   O (0.503, 0.841, 0.039): 1 Ta at 1.88 Å, 1 Bi at 2.30 Å
   O (0.249, 0.750, 0.719): 4 Bi at 2.14–2.54 Å
   O (0.000, 0.500, 0.029): 2 Ta at 2.09 Å, 4 Sr at 2.71–2.86 Å
   O (0.262, 0.575, 0.262): 2 Ta at 1.93–2.02 Å, 2 Sr at 2.67–2.76 Å
   O (0.735, 0.576, 0.789): 2 Ta at 1.93–2.02 Å, 2 Sr at 2.62–2.83 Å

3) I4/mmm, 184.4 Å³ per formula unit, energy above the lowest 6.5 kcal/mol; a = 3.890 Å, c = 24.375 Å
   Sr (0.000, 0.000, 0.000): 12 O at 2.72–2.75 Å
   Ta (0.000, 0.000, 0.587): 6 O at 1.87–2.12 Å
   Bi (0.500, 0.500, 0.700): 8 O at 2.29–2.89 Å
   O (0.500, 0.000, 0.578): 2 Ta at 1.96 Å, 2 Sr at 2.72 Å
   O (0.500, 0.000, 0.750): 4 Bi at 2.29 Å
   O (0.000, 0.000, 0.500): 2 Ta at 2.12 Å, 4 Sr at 2.75 Å
   O (0.500, 0.500, 0.836): 1 Ta at 1.87 Å, 4 Bi at 2.89 Å

4) Cmc2_1, 228.7 Å³ per formula unit, energy above the lowest 32.3 kcal/mol; a = 30.094 Å, b = 5.529 Å, c = 5.498 Å
   Sr (0.500, 0.745, 0.011): 12 O at 2.52–3.01 Å
   Ta (0.931, 0.253, 0.511): 6 O at 1.89–2.08 Å
   Bi (0.803, 0.273, 0.561): 3 O at 2.04–2.10 Å
   O (0.932, 0.999, 0.263): 2 Ta at 1.96 Å, 2 Sr at 2.80 Å
   O (0.630, 0.820, 0.512): 1 Ta at 1.89 Å, 1 Bi at 2.04 Å
   O (0.787, 0.388, 0.210): 2 Bi at 2.09 Å
   O (0.555, 0.000, 0.762): 2 Ta at 1.97 Å, 2 Sr at 2.58 Å
   O (0.500, 0.290, 0.013): 2 Ta at 2.08 Å, 4 Sr at 2.52–3.01 Å